Relaxed crystal structures (computed, machine-learned potential, ±1.2 kcal/mol per atom)

### Fe10O11F9
Space group P1 (No. 1), 30 atoms in the conventional cell
Cell: a = 4.576 Å, b = 4.585 Å, c = 15.138 Å, α = 90.33 °, β = 90.61 °, γ = 90.13 °
Fe ×1 at 0.0181 0.0487 0.0043; neighbours 4 O at 1.90–2.02 Å, 2 F at 2.06–2.12 Å
Fe ×1 at 0.9682 0.9726 0.1881; neighbours 3 O at 1.91 Å, 3 F at 2.05 Å
Fe ×1 at 0.9983 0.0201 0.4047; neighbours 3 O at 1.87–1.96 Å, 3 F at 2.03–2.09 Å
Fe ×1 at 0.9560 0.9999 0.6017; neighbours 3 O at 1.87 Å, 3 F at 2.05–2.11 Å
Fe ×1 at 0.9572 0.9979 0.8022; neighbours 3 O at 1.87–1.89 Å, 3 F at 2.07–2.11 Å
Fe ×1 at 0.4925 0.5067 0.1012; neighbours 4 O at 1.84–1.91 Å, 2 F at 2.09 Å
Fe ×1 at 0.5334 0.4943 0.4931; neighbours 4 O at 1.88–1.99 Å, 2 F at 2.06–2.19 Å
Fe ×1 at 0.5012 0.5108 0.3064; neighbours 3 O at 1.87–1.99 Å, 3 F at 2.00–2.08 Å
Fe ×1 at 0.5398 0.5038 0.6981; neighbours 3 O at 1.87–1.90 Å, 3 F at 2.05–2.15 Å
Fe ×1 at 0.5293 0.4865 0.8999; neighbours 3 O at 1.87–1.97 Å, 3 F at 2.00–2.07 Å
O ×1 at 0.7893 0.2142 0.1001; neighbours 3 Fe at 1.91–1.95 Å
O ×1 at 0.8092 0.1918 0.5008; neighbours 3 Fe at 1.87 Å
O ×1 at 0.8026 0.1885 0.7019; neighbours 3 Fe at 1.88 Å
O ×1 at 0.8172 0.1985 0.9025; neighbours 3 Fe at 1.87–1.92 Å
O ×1 at 0.6720 0.6812 0.1978; neighbours 3 Fe at 1.85–1.99 Å
O ×1 at 0.7095 0.7045 0.3965; neighbours 3 Fe at 1.87–1.96 Å
O ×1 at 0.6923 0.6871 0.5985; neighbours 3 Fe at 1.87–1.95 Å
O ×1 at 0.6915 0.6879 0.8019; neighbours 3 Fe at 1.87–1.91 Å
O ×1 at 0.3235 0.3311 0.0036; neighbours 3 Fe at 1.84–1.97 Å
O ×1 at 0.3031 0.3025 0.3971; neighbours 3 Fe at 1.91–1.99 Å
O ×1 at 0.2052 0.8000 0.0985; neighbours 3 Fe at 1.88–2.02 Å
F ×1 at 0.7979 0.1883 0.2953; neighbours 3 Fe at 2.02–2.06 Å
F ×1 at 0.7170 0.7155 0.9984; neighbours 3 Fe at 2.00–2.11 Å
F ×1 at 0.2822 0.2917 0.2044; neighbours 3 Fe at 2.06–2.09 Å
F ×1 at 0.3000 0.2885 0.6018; neighbours 3 Fe at 2.05–2.19 Å
F ×1 at 0.3017 0.2896 0.8005; neighbours 3 Fe at 2.03–2.15 Å
F ×1 at 0.2033 0.7963 0.5025; neighbours 3 Fe at 2.03–2.11 Å
F ×1 at 0.1822 0.8066 0.2960; neighbours 3 Fe at 2.00–2.09 Å
F ×1 at 0.2109 0.8061 0.9005; neighbours 3 Fe at 2.07–2.12 Å
F ×1 at 0.1954 0.7890 0.7016; neighbours 3 Fe at 2.05–2.11 Å
Volume 317.6 Å³ per formula unit, formation energy -1381 kcal/mol

### Er11Al2Ge8
Space group I4/mmm (No. 139), 84 atoms in the conventional cell
Cell: a = 10.884 Å, c = 15.733 Å
Er ×4 at 0.0000 0.0000 0.6675; neighbours 5 Ge at 3.17–3.37 Å, 4 Al at 3.24 Å, 8 Er at 3.55–3.77 Å
Er ×8 at 0.6753 0.6753 0.5000; neighbours 6 Ge at 2.73–3.28 Å, 1 Al at 3.11 Å, 10 Er at 3.63–3.89 Å
Er ×16 at 0.2515 0.0000 0.8107; neighbours 7 Ge at 2.87–3.24 Å, 10 Er at 3.39–4.28 Å
Er ×16 at 0.3331 0.0000 0.6028; neighbours 5 Ge at 2.86–2.94 Å, 2 Al at 3.10 Å, 8 Er at 3.23–3.89 Å
Al ×8 at 0.8773 0.8773 0.5000; neighbours 2 Al at 2.67 Å, 2 Ge at 3.01 Å, 7 Er at 3.10–3.24 Å
Ge ×4 at 0.5000 0.0000 0.7500; neighbours 8 Er at 2.87–2.94 Å
Ge ×4 at 0.0000 0.0000 0.8817; neighbours 9 Er at 2.96–3.37 Å
Ge ×8 at 0.0000 0.3545 0.0000; neighbours 8 Er at 2.73–3.18 Å
Ge ×16 at 0.2060 0.2060 0.6729; neighbours 1 Ge at 2.78 Å, 8 Er at 2.86–3.28 Å, 1 Al at 3.01 Å
Volume 465.9 Å³ per formula unit, formation energy -440 kcal/mol

### Li3HTeO4
Space group P2_1/m (No. 11), 18 atoms in the conventional cell
Cell: a = 5.398 Å, b = 6.298 Å, c = 6.657 Å, β = 113.19 °
Li ×2 at 0.2815 0.2500 0.8501; neighbours 4 O at 1.89–2.04 Å
Li ×4 at 0.7480 0.4839 0.8460; neighbours 4 O at 1.89–1.99 Å
Te ×2 at 0.8240 0.2500 0.3175; neighbours 3 O at 1.86 Å
H ×2 at 0.4659 0.2500 0.5532; neighbours 1 O at 0.96 Å
O ×2 at 0.4502 0.2500 0.1828; neighbours 1 Te at 1.86 Å, 3 Li at 1.96–2.04 Å
O ×4 at 0.9021 0.4743 0.1714; neighbours 1 Te at 1.86 Å, 3 Li at 1.96–1.99 Å
O ×2 at 0.5246 0.2500 0.7093; neighbours 1 H at 0.96 Å, 3 Li at 1.89 Å
Volume 104.0 Å³ per formula unit, formation energy -377 kcal/mol

### Li3Ti2P3O12
Space group C2 (No. 5), 160 atoms in the conventional cell
Cell: a = 14.235 Å, b = 13.414 Å, c = 9.711 Å, β = 94.64 °
Li ×4 at 0.2666 0.7698 0.3088; neighbours 3 O at 1.94–2.02 Å
Li ×4 at 0.3150 0.0749 0.8672; neighbours 3 O at 1.83–1.93 Å
Li ×4 at 0.3342 0.9100 0.4808; neighbours 4 O at 1.92–2.21 Å
Li ×4 at 0.2347 0.9662 0.1713; neighbours 3 O at 1.95–2.02 Å
Li ×4 at 0.3796 0.2902 0.9783; neighbours 3 O at 1.87–1.98 Å
Li ×4 at 0.8488 0.0860 0.3777; neighbours 3 O at 1.84–1.96 Å
Ti ×4 at 0.3932 0.6462 0.7797; neighbours 6 O at 1.92–2.15 Å, 1 Ti at 2.88 Å
Ti ×4 at 0.3949 0.3573 0.2804; neighbours 6 O at 1.98–2.14 Å
Ti ×2 at 0.5000 0.0394 0.5000; neighbours 6 O at 1.98–2.07 Å, 1 Ti at 2.75 Å
Ti ×2 at 0.5000 0.2446 0.5000; neighbours 6 O at 2.00–2.04 Å, 1 Ti at 2.75 Å
Ti ×2 at 0.5000 0.7506 0.0000; neighbours 6 O at 2.00–2.03 Å, 3 Ti at 2.84–2.88 Å
Ti ×2 at 0.5000 0.9621 0.0000; neighbours 6 O at 1.99–2.06 Å, 1 Ti at 2.84 Å
P ×4 at 0.1106 0.0559 0.9062; neighbours 4 O at 1.52–1.56 Å
P ×4 at 0.1147 0.9355 0.4043; neighbours 4 O at 1.51–1.56 Å
P ×4 at 0.2993 0.8538 0.9273; neighbours 4 O at 1.51–1.56 Å
P ×4 at 0.2994 0.1474 0.4281; neighbours 4 O at 1.51–1.57 Å
P ×4 at 0.4924 0.1607 0.8084; neighbours 4 O at 1.51–1.56 Å
P ×4 at 0.5114 0.8387 0.6938; neighbours 4 O at 1.51–1.57 Å
O ×4 at 0.0722 0.9532 0.8658; neighbours 1 P at 1.52 Å, 1 Ti at 2.00 Å
O ×4 at 0.0791 0.0338 0.3452; neighbours 1 P at 1.51 Å, 1 Ti at 1.99 Å
O ×4 at 0.1292 0.9476 0.5642; neighbours 1 P at 1.56 Å, 1 Li at 1.96 Å, 1 Ti at 1.99 Å
O ×4 at 0.1432 0.0568 0.0619; neighbours 1 P at 1.55 Å, 1 Li at 2.02 Å, 1 Ti at 2.05 Å
O ×4 at 0.1888 0.0866 0.8175; neighbours 1 P at 1.52 Å, 2 Li at 1.83–1.93 Å
O ×4 at 0.2067 0.9016 0.3496; neighbours 1 P at 1.52 Å, 3 Li at 2.00–2.13 Å
O ×4 at 0.2389 0.8544 0.7917; neighbours 1 P at 1.51 Å, 1 Ti at 1.98 Å
O ×4 at 0.2421 0.1634 0.5499; neighbours 1 P at 1.51 Å, 2 Li at 1.84–1.99 Å
O ×4 at 0.2426 0.1356 0.2902; neighbours 1 P at 1.52 Å, 1 Ti at 2.00 Å
O ×4 at 0.2420 0.8497 0.0524; neighbours 1 P at 1.52 Å, 2 Li at 1.91–1.95 Å
O ×4 at 0.3650 0.7606 0.9257; neighbours 1 P at 1.56 Å, 2 Ti at 2.00–2.15 Å
O ×4 at 0.3627 0.9482 0.9355; neighbours 1 P at 1.55 Å, 1 Li at 1.93 Å, 1 Ti at 2.01 Å
O ×4 at 0.3967 0.1840 0.8585; neighbours 1 P at 1.51 Å, 2 Li at 1.87 Å
O ×4 at 0.3634 0.0537 0.4483; neighbours 1 P at 1.55 Å, 1 Ti at 1.98 Å, 1 Li at 2.00 Å
O ×4 at 0.3665 0.2401 0.4199; neighbours 1 P at 1.57 Å, 2 Ti at 2.00–2.14 Å
O ×4 at 0.3922 0.8228 0.3558; neighbours 1 P at 1.51 Å, 2 Li at 1.92–1.94 Å
O ×4 at 0.4457 0.7478 0.6704; neighbours 1 P at 1.54 Å, 1 Ti at 1.92 Å
O ×4 at 0.4397 0.2498 0.1606; neighbours 1 P at 1.55 Å, 1 Li at 1.98 Å, 1 Ti at 1.99 Å
O ×4 at 0.4600 0.9289 0.6271; neighbours 1 P at 1.53 Å, 1 Ti at 2.04 Å, 1 Li at 2.21 Å
O ×4 at 0.4791 0.1457 0.6489; neighbours 1 P at 1.56 Å, 2 Ti at 2.00–2.07 Å
O ×4 at 0.4629 0.3555 0.6290; neighbours 1 P at 1.56 Å, 2 Ti at 2.04–2.14 Å
O ×4 at 0.5306 0.6347 0.8773; neighbours 1 P at 1.56 Å, 2 Ti at 2.03–2.11 Å
O ×4 at 0.4636 0.0664 0.1312; neighbours 1 P at 1.51 Å, 1 Ti at 1.99 Å
O ×4 at 0.5237 0.8546 0.8547; neighbours 1 P at 1.57 Å, 2 Ti at 2.03–2.06 Å
Volume 231.0 Å³ per formula unit, formation energy -1272 kcal/mol

### MgLa2Se4
Space group P-1 (No. 2), 28 atoms in the conventional cell
Cell: a = 6.904 Å, b = 10.599 Å, c = 11.638 Å, α = 66.42 °, β = 87.13 °, γ = 80.12 °
La ×2 at 0.2091 0.3622 0.2911; neighbours 7 Se at 2.94–3.94 Å
La ×2 at 0.7681 0.8963 0.9495; neighbours 7 Se at 2.94–3.35 Å
La ×2 at 0.2717 0.9199 0.6481; neighbours 8 Se at 2.98–3.94 Å
La ×2 at 0.2193 0.3516 0.6732; neighbours 7 Se at 2.99–3.38 Å
Mg ×2 at 0.2537 0.8164 0.3327; neighbours 5 Se at 2.53–2.80 Å
Mg ×2 at 0.7482 0.4778 0.0634; neighbours 5 Se at 2.60–2.80 Å
Se ×2 at 0.0270 0.6268 0.0757; neighbours 2 Mg at 2.62–2.73 Å, 3 La at 2.94–3.38 Å
Se ×2 at 0.9122 0.9331 0.1821; neighbours 1 Mg at 2.80 Å, 4 La at 3.05–3.12 Å
Se ×2 at 0.4279 0.1890 0.5299; neighbours 1 Mg at 2.76 Å, 4 La at 2.96–3.25 Å
Se ×2 at 0.2260 0.6255 0.6934; neighbours 1 Mg at 2.60 Å, 4 La at 2.98–3.94 Å
Se ×2 at 0.2128 0.5637 0.4073; neighbours 1 Mg at 2.53 Å, 3 La at 2.95–3.05 Å
Se ×2 at 0.1636 0.0611 0.3501; neighbours 1 Mg at 2.65 Å, 5 La at 2.98–3.94 Å
Se ×2 at 0.5426 0.1814 0.8603; neighbours 1 Mg at 2.58 Å, 3 La at 2.94–2.99 Å
Se ×2 at 0.5263 0.7020 0.8915; neighbours 2 Mg at 2.69–2.80 Å, 3 La at 2.94–3.21 Å
Volume 192.2 Å³ per formula unit, formation energy -313 kcal/mol

### V3O5F
Space group Cm (No. 8), 36 atoms in the conventional cell
Cell: a = 8.889 Å, b = 6.296 Å, c = 7.239 Å, β = 114.74 °
V ×2 at 0.6789 0.5000 0.6449; neighbours 5 O at 1.76–1.93 Å, 1 F at 2.25 Å
V ×2 at 0.9913 0.5000 0.4723; neighbours 6 O at 1.71–2.11 Å, 1 V at 2.75 Å
V ×2 at 0.6737 0.5000 0.1730; neighbours 4 O at 1.92–2.02 Å, 2 F at 2.01 Å, 1 V at 2.75 Å
V ×2 at 0.0120 0.5000 0.9749; neighbours 6 O at 1.73–2.24 Å
V ×2 at 0.3206 0.5000 0.3628; neighbours 5 O at 1.75–1.93 Å, 1 F at 2.26 Å
V ×2 at 0.3242 0.5000 0.8329; neighbours 4 O at 1.92–1.97 Å, 2 F at 2.01–2.03 Å
O ×4 at 0.9994 0.8068 0.5056; neighbours 3 V at 1.92–1.94 Å
O ×4 at 0.1709 0.3045 0.1657; neighbours 3 V at 1.92–1.95 Å
O ×2 at 0.0912 0.5000 0.7934; neighbours 3 V at 1.73–2.11 Å
O ×2 at 0.7700 0.5000 0.4705; neighbours 3 V at 1.76–1.96 Å
O ×2 at 0.2271 0.5000 0.5330; neighbours 3 V at 1.75–1.97 Å
O ×2 at 0.9122 0.5000 0.2130; neighbours 3 V at 1.71–2.24 Å
O ×4 at 0.8295 0.6951 0.8400; neighbours 3 V at 1.92–1.94 Å
F ×2 at 0.4364 0.5000 0.1386; neighbours 3 V at 2.01–2.26 Å
F ×2 at 0.5627 0.5000 0.8680; neighbours 3 V at 2.01–2.25 Å
Volume 92.0 Å³ per formula unit, formation energy -541 kcal/mol